Relaxed crystal structure (calculated, machine-learned potential, ±1.2 kcal/mol per atom)

### H10P3N3O8
Space group P2_1/c (No. 14), 96 atoms in the conventional cell
Cell: a = 6.897 Å, b = 16.308 Å, c = 9.313 Å, β = 91.86 °
P ×4 at 0.6658 0.8430 0.7616; neighbours 2 O at 1.47–1.54 Å, 2 N at 1.66 Å
P ×4 at 0.4456 0.6867 0.7360; neighbours 2 O at 1.48–1.56 Å, 2 N at 1.65 Å
P ×4 at 0.8703 0.6833 0.7723; neighbours 2 O at 1.48–1.56 Å, 2 N at 1.64 Å
H ×4 at 0.0116 0.0272 0.6278; neighbours 1 O at 0.97 Å
H ×4 at 0.6601 0.5829 0.6930; neighbours 1 N at 1.04 Å
H ×4 at 0.2266 0.6667 0.8912; neighbours 1 O at 1.01 Å
H ×4 at 0.1013 0.6755 0.6194; neighbours 1 O at 1.02 Å
H ×4 at 0.3899 0.9532 0.8934; neighbours 1 O at 0.98 Å
H ×4 at 0.8631 0.7854 0.9389; neighbours 1 N at 1.02 Å
H ×4 at 0.4415 0.7982 0.5942; neighbours 1 N at 1.02 Å
H ×4 at 0.1065 0.9709 0.7437; neighbours 1 O at 0.97 Å
H ×4 at 0.2778 0.0122 0.9906; neighbours 1 O at 0.97 Å
H ×4 at 0.8622 0.9151 0.6325; neighbours 1 O at 1.02 Å
N ×4 at 0.8171 0.7745 0.8351; neighbours 1 H at 1.02 Å, 2 P at 1.64–1.66 Å
N ×4 at 0.6579 0.6402 0.7420; neighbours 1 H at 1.04 Å, 2 P at 1.64 Å
N ×4 at 0.4866 0.7843 0.6968; neighbours 1 H at 1.02 Å, 2 P at 1.66 Å
O ×4 at 0.7464 0.8763 0.6209; neighbours 1 H at 1.02 Å, 1 P at 1.54 Å
O ×4 at 0.3672 0.6832 0.8915; neighbours 1 H at 1.01 Å, 1 P at 1.56 Å
O ×4 at 0.0047 0.6398 0.8735; neighbours 1 P at 1.48 Å
O ×4 at 0.3115 0.6503 0.6269; neighbours 1 P at 1.48 Å
O ×4 at 0.9583 0.6915 0.6206; neighbours 1 H at 1.02 Å, 1 P at 1.56 Å
O ×4 at 0.0370 0.9700 0.6511; neighbours 2 H at 0.97 Å
O ×4 at 0.6182 0.9038 0.8717; neighbours 1 P at 1.47 Å
O ×4 at 0.2809 0.9914 0.8933; neighbours 2 H at 0.97 Å
Volume 261.7 Å³ per formula unit, formation energy -681 kcal/mol